## Relaxed crystal structure (computed, machine-learned potential, ±0.04 eV per atom)

UC2O7
Space group P1 (No. 1), 20 atoms in the conventional cell
Cell: a = 3.783 Å, b = 5.653 Å, c = 13.199 Å, α = 88.89 °, β = 82.70 °, γ = 80.90 °
U ×1 at 0.0735 0.7380 0.4213
U ×1 at 0.7251 0.2374 0.0786
C ×1 at 0.0602 0.1396 0.6566
C ×1 at 0.7760 0.2673 0.3278
C ×1 at 0.3446 0.7671 0.1721
C ×1 at 0.9207 0.6384 0.8433
O ×1 at 0.0741 0.5470 0.5323
O ×1 at 0.6668 0.4751 0.3681
O ×1 at 0.2710 0.9754 0.1326
O ×1 at 0.8243 0.0420 0.9689
O ×1 at 0.9209 0.0473 0.5982
O ×1 at 0.0141 0.1247 0.3677
O ×1 at 0.6176 0.6246 0.1317
O ×1 at 0.7327 0.5389 0.8995
O ×1 at 0.1045 0.7362 0.7858
O ×1 at 0.1482 0.7076 0.2519
O ×1 at 0.6497 0.2088 0.2481
O ×1 at 0.1946 0.2305 0.7160
O ×1 at 0.5300 0.8687 0.4540
O ×1 at 0.2105 0.3674 0.0455
Volume 138.2 Å³ per formula unit, formation energy -20.28 eV per formula unit

## Relaxed crystal structure (±0.9 kcal/mol per atom)

UC2O9
Space group P1 (No. 1), 48 atoms in the conventional cell
Cell: a = 6.061 Å, b = 10.708 Å, c = 11.283 Å, α = 90.01 °, β = 90.03 °, γ = 97.83 °
U ×1; neighbours 6 O at 1.76–2.60 Å
U ×1; neighbours 6 O at 1.76–2.60 Å
U ×1; neighbours 6 O at 1.76–2.60 Å
U ×1; neighbours 6 O at 1.76–2.60 Å
C ×1; neighbours 3 O at 1.27 Å
C ×1; neighbours 3 O at 1.27 Å
C ×1; neighbours 3 O at 1.27 Å
C ×1; neighbours 3 O at 1.27 Å
C ×1; neighbours 2 O at 1.15–1.17 Å
C ×1; neighbours 2 O at 1.15–1.17 Å
C ×1; neighbours 2 O at 1.15–1.17 Å
C ×1; neighbours 2 O at 1.15–1.17 Å
O ×1; neighbours 1 U at 1.77 Å
O ×1; neighbours 1 U at 1.77 Å
O ×1; neighbours 1 U at 1.77 Å
O ×1; neighbours 1 U at 1.77 Å
O ×1; neighbours 1 U at 1.76 Å
O ×1; neighbours 1 U at 1.76 Å
O ×1; neighbours 1 U at 1.76 Å
O ×1; neighbours 1 U at 1.76 Å
O ×1; neighbours 1 C at 1.28 Å, 1 U at 2.23 Å
O ×1; neighbours 1 C at 1.27 Å, 1 U at 2.23 Å
O ×1; neighbours 1 C at 1.27 Å, 1 U at 2.23 Å
O ×1; neighbours 1 C at 1.27 Å, 1 U at 2.23 Å
O ×1; neighbours 1 C at 1.28 Å, 1 U at 2.26 Å
O ×1; neighbours 1 C at 1.28 Å, 1 U at 2.26 Å
O ×1; neighbours 1 C at 1.28 Å, 1 U at 2.26 Å
O ×1; neighbours 1 C at 1.28 Å, 1 U at 2.26 Å
O ×1; neighbours 1 C at 1.17 Å, 1 U at 2.60 Å
O ×1; neighbours 1 C at 1.17 Å, 1 U at 2.60 Å
O ×1; neighbours 1 C at 1.17 Å, 1 U at 2.60 Å
O ×1; neighbours 1 C at 1.17 Å, 1 U at 2.60 Å
O ×1; neighbours 1 C at 1.15 Å
O ×1; neighbours 1 C at 1.15 Å
O ×1; neighbours 1 C at 1.15 Å
O ×1; neighbours 1 C at 1.15 Å
O ×1; neighbours 1 O at 1.21 Å
O ×1; neighbours 1 O at 1.21 Å
O ×1; neighbours 1 O at 1.21 Å
O ×1; neighbours 1 O at 1.21 Å
O ×1; neighbours 1 C at 1.27 Å, 1 U at 2.26 Å
O ×1; neighbours 1 C at 1.27 Å, 1 U at 2.26 Å
O ×1; neighbours 1 C at 1.27 Å, 1 U at 2.26 Å
O ×1; neighbours 1 C at 1.27 Å, 1 U at 2.26 Å
O ×1; neighbours 1 O at 1.21 Å
O ×1; neighbours 1 O at 1.21 Å
O ×1; neighbours 1 O at 1.21 Å
O ×1; neighbours 1 O at 1.21 Å
Volume 181.4 Å³ per formula unit, formation energy -485 kcal/mol